Crystal structures (computed, ±0.03 eV/atom)

### Li2MgNi3O8
Space group C2/m (No. 12), 28 atoms in the conventional cell
Cell: a = 9.764 Å, b = 5.635 Å, c = 5.752 Å, β = 124.09 °
Li ×2 at 0.0000 0.5000 0.5000; neighbours 6 O at 2.04–2.06 Å
Li ×2 at 0.5000 0.5000 0.5000; neighbours 6 O at 2.15–2.17 Å
Mg ×2 at 0.0000 0.0000 0.0000; neighbours 6 O at 2.01 Å
Ni ×4 at 0.7500 0.7500 0.0000; neighbours 6 O at 1.87 Å
Ni ×2 at 0.5000 0.0000 0.0000; neighbours 6 O at 1.89 Å
O ×8 at 0.9805 0.2637 0.2138; neighbours 2 Ni at 1.87–1.89 Å, 1 Mg at 2.01 Å, 2 Li at 2.04–2.15 Å
O ×4 at 0.7660 0.5000 0.7998; neighbours 3 Ni at 1.88–1.90 Å, 1 Li at 2.17 Å
O ×4 at 0.7477 0.5000 0.2111; neighbours 2 Ni at 1.87 Å, 1 Mg at 2.01 Å, 1 Li at 2.06 Å
Volume 131.0 Å³ per formula unit, formation energy -1.494 eV/atom

---

### Sm2Se3
Space group Pnma (No. 62), 20 atoms in the conventional cell
Cell: a = 11.224 Å, b = 4.085 Å, c = 10.957 Å
Sm ×4 at 0.6930 0.7500 0.9955; neighbours 8 Se at 2.99–3.45 Å
Sm ×4 at 0.5110 0.7500 0.3131; neighbours 7 Se at 2.90–2.95 Å
Se ×4 at 0.8797 0.2500 0.0555; neighbours 5 Sm at 2.90–3.00 Å
Se ×4 at 0.4538 0.7500 0.8743; neighbours 5 Sm at 2.92–3.00 Å
Se ×4 at 0.7723 0.7500 0.2996; neighbours 5 Sm at 2.94–3.45 Å
Volume 125.6 Å³ per formula unit, formation energy -2.176 eV/atom

---

### MnV2O4
Space group I4_1/a (No. 88), 28 atoms in the conventional cell, origin choice 2
Cell: a = 6.036 Å, c = 8.423 Å
Mn ×4 at 0.0000 0.7500 0.3750; neighbours 4 O at 2.03 Å
V ×8 at 0.0000 0.0000 0.0000; neighbours 6 O at 2.00–2.06 Å
O ×16 at 0.2761 0.7560 0.5121; neighbours 3 V at 2.00–2.06 Å, 1 Mn at 2.03 Å
Volume 76.7 Å³ per formula unit, formation energy -2.464 eV/atom

---

### NaAuO2
Space group Cmcm (No. 63), 16 atoms in the conventional cell
Cell: a = 3.509 Å, b = 11.252 Å, c = 5.839 Å
Na ×4 at 0.5000 0.7173 0.2500; neighbours 6 O at 2.36–2.50 Å
Au ×4 at 0.0000 0.5034 0.7500; neighbours 4 O at 1.99 Å
O ×8 at 0.0000 0.6210 0.4930; neighbours 2 Au at 1.99 Å, 3 Na at 2.36–2.50 Å
Volume 57.6 Å³ per formula unit, formation energy -0.828 eV/atom

---

### Ba5Co4MnO14
Space group P2_1/m (No. 11), 48 atoms in the conventional cell
Cell: a = 9.774 Å, b = 5.642 Å, c = 11.847 Å, β = 90.01 °
Ba ×2 at 0.7485 0.2500 0.5001; neighbours 12 O at 2.81–3.27 Å
Ba ×2 at 0.0820 0.2500 0.0810; neighbours 12 O at 2.83–3.11 Å
Ba ×2 at 0.5847 0.7500 0.0808; neighbours 12 O at 2.83–3.12 Å
Ba ×2 at 0.0855 0.2500 0.7291; neighbours 10 O at 2.61–2.86 Å
Ba ×2 at 0.5810 0.7500 0.7281; neighbours 10 O at 2.60–2.86 Å
Mn ×2 at 0.2499 0.7500 0.2062; neighbours 6 O at 1.89–1.94 Å, 1 Co at 2.45 Å
Co ×2 at 0.0816 0.2500 0.3625; neighbours 4 O at 1.73–1.84 Å
Co ×2 at 0.5852 0.7500 0.3619; neighbours 4 O at 1.73–1.85 Å
Co ×2 at 0.7504 0.2500 0.2086; neighbours 6 O at 1.90–1.93 Å, 1 Co at 2.46 Å
Co ×2 at 0.7501 0.2500 0.0006; neighbours 6 O at 1.88–1.91 Å, 1 Mn at 2.45 Å, 1 Co at 2.46 Å
O ×4 at 0.1697 0.9912 0.3015; neighbours 1 Co at 1.84 Å, 1 Mn at 1.93 Å, 4 Ba at 2.83–3.11 Å
O ×4 at 0.6690 0.4915 0.3030; neighbours 2 Co at 1.81–1.93 Å, 4 Ba at 2.81–3.12 Å
O ×2 at 0.9114 0.2500 0.3026; neighbours 2 Co at 1.81–1.93 Å, 4 Ba at 2.83–3.11 Å
O ×2 at 0.4106 0.7500 0.3016; neighbours 1 Co at 1.85 Å, 1 Mn at 1.94 Å, 4 Ba at 2.82–3.12 Å
O ×2 at 0.0831 0.2500 0.5087; neighbours 1 Co at 1.73 Å, 4 Ba at 2.61–3.27 Å
O ×2 at 0.5837 0.7500 0.5083; neighbours 1 Co at 1.73 Å, 4 Ba at 2.60–3.25 Å
O ×4 at 0.1764 0.9704 0.8964; neighbours 2 Co at 1.88–1.90 Å, 4 Ba at 2.68–2.85 Å
O ×4 at 0.6759 0.4729 0.8961; neighbours 1 Mn at 1.89 Å, 1 Co at 1.91 Å, 4 Ba at 2.70–2.85 Å
O ×2 at 0.8988 0.2500 0.8961; neighbours 1 Mn at 1.89 Å, 1 Co at 1.91 Å, 4 Ba at 2.69–2.84 Å
O ×2 at 0.3964 0.7500 0.8964; neighbours 2 Co at 1.88–1.90 Å, 4 Ba at 2.69–2.86 Å
Volume 326.7 Å³ per formula unit, formation energy -2.157 eV/atom

---

### LiFe4P3O12
Space group P-1 (No. 2), 40 atoms in the conventional cell
Cell: a = 7.537 Å, b = 7.800 Å, c = 9.530 Å, α = 113.03 °, β = 111.17 °, γ = 93.21 °
Li ×2 at 0.3284 0.0887 0.4356; neighbours 4 O at 2.01–2.31 Å
Fe ×2 at 0.0050 0.7864 0.4557; neighbours 5 O at 1.97–2.19 Å
Fe ×2 at 0.2706 0.9136 0.9306; neighbours 5 O at 1.94–2.14 Å
Fe ×2 at 0.2799 0.5301 0.9295; neighbours 5 O at 2.01–2.12 Å
Fe ×2 at 0.2930 0.5897 0.2921; neighbours 5 O at 1.97–2.24 Å
P ×2 at 0.0128 0.2341 0.9157; neighbours 4 O at 1.51–1.56 Å
P ×2 at 0.3067 0.5422 0.6084; neighbours 4 O at 1.50–1.56 Å
P ×2 at 0.4167 0.1272 0.7470; neighbours 4 O at 1.53–1.55 Å
O ×2 at 0.1427 0.7537 0.0161; neighbours 1 P at 1.52 Å, 2 Fe at 2.09–2.12 Å
O ×2 at 0.0603 0.0391 0.8680; neighbours 1 P at 1.51 Å, 1 Fe at 1.94 Å
O ×2 at 0.2037 0.0431 0.6104; neighbours 1 P at 1.55 Å, 2 Fe at 2.05–2.19 Å, 1 Li at 2.31 Å
O ×2 at 0.2454 0.6283 0.7573; neighbours 1 P at 1.56 Å, 2 Fe at 2.01–2.14 Å
O ×2 at 0.2086 0.3261 0.5111; neighbours 1 P at 1.55 Å, 1 Fe at 1.97 Å, 1 Li at 2.09 Å
O ×2 at 0.0565 0.7260 0.2416; neighbours 1 P at 1.56 Å, 2 Fe at 2.09–2.13 Å
O ×2 at 0.4429 0.3374 0.8656; neighbours 1 P at 1.54 Å, 2 Fe at 2.04–2.12 Å
O ×2 at 0.2252 0.6391 0.4922; neighbours 1 P at 1.55 Å, 2 Fe at 2.05–2.08 Å
O ×2 at 0.4691 0.0156 0.8528; neighbours 1 P at 1.54 Å, 2 Fe at 2.12–2.13 Å
O ×2 at 0.1926 0.3995 0.0458; neighbours 1 P at 1.54 Å, 2 Fe at 2.01–2.04 Å
O ×2 at 0.5250 0.5758 0.6692; neighbours 1 P at 1.50 Å, 1 Fe at 1.97 Å
O ×2 at 0.5497 0.1259 0.6571; neighbours 1 P at 1.53 Å, 2 Li at 2.01–2.06 Å, 1 Fe at 2.24 Å
Volume 233.9 Å³ per formula unit, formation energy -2.186 eV/atom

---

### Li3Pr2B3O9
Space group P2_1/c (No. 14), 68 atoms in the conventional cell
Cell: a = 5.747 Å, b = 14.085 Å, c = 9.309 Å, β = 113.02 °
Li ×4 at 0.5519 0.8883 0.7088; neighbours 5 O at 1.98–2.30 Å
Li ×4 at 0.0754 0.8341 0.5046; neighbours 4 O at 1.95–2.11 Å
Li ×4 at 0.9164 0.7848 0.7091; neighbours 4 O at 1.90–2.08 Å
Pr ×4 at 0.8461 0.5023 0.6595; neighbours 9 O at 2.41–2.85 Å
Pr ×4 at 0.4415 0.6641 0.8090; neighbours 9 O at 2.41–2.74 Å
B ×4 at 0.7638 0.9855 0.5137; neighbours 3 O at 1.37 Å
B ×4 at 0.3868 0.6771 0.4827; neighbours 3 O at 1.37 Å
B ×4 at 0.8839 0.6636 0.4718; neighbours 3 O at 1.37 Å
O ×4 at 0.8115 0.8976 0.5819; neighbours 1 B at 1.37 Å, 3 Li at 1.93–2.24 Å, 2 Pr at 2.74–2.85 Å
O ×4 at 0.6503 0.5066 0.8539; neighbours 1 B at 1.38 Å, 1 Li at 1.98 Å, 2 Pr at 2.48 Å
O ×4 at 0.1713 0.5658 0.8946; neighbours 1 B at 1.38 Å, 1 Li at 1.95 Å, 2 Pr at 2.43 Å
O ×4 at 0.2893 0.6698 0.3222; neighbours 1 B at 1.38 Å, 2 Li at 2.08–2.30 Å, 2 Pr at 2.52–2.57 Å
O ×4 at 0.4095 0.7629 0.5557; neighbours 1 B at 1.37 Å, 2 Li at 2.05–2.22 Å, 2 Pr at 2.59–2.68 Å
O ×4 at 0.4525 0.5944 0.5689; neighbours 1 B at 1.38 Å, 3 Pr at 2.45–2.54 Å
O ×4 at 0.8209 0.7427 0.3786; neighbours 1 B at 1.37 Å, 2 Li at 1.90–1.96 Å, 1 Pr at 2.41 Å
O ×4 at 0.8347 0.5743 0.4066; neighbours 1 B at 1.38 Å, 1 Li at 1.99 Å, 2 Pr at 2.41–2.54 Å
O ×4 at 0.9927 0.6690 0.6318; neighbours 1 B at 1.37 Å, 1 Li at 1.90 Å, 2 Pr at 2.46–2.54 Å
Volume 173.4 Å³ per formula unit, formation energy -3.037 eV/atom

---

### Co3BPO7
Space group Cm (No. 8), 48 atoms in the conventional cell
Cell: a = 9.750 Å, b = 12.607 Å, c = 4.881 Å, β = 119.65 °
Co ×4 at 0.5991 0.2474 0.2041; neighbours 5 O at 2.00–2.11 Å
Co ×4 at 0.4251 0.3592 0.5715; neighbours 6 O at 2.01–2.43 Å
Co ×4 at 0.4105 0.1106 0.5135; neighbours 5 O at 2.02–2.08 Å
B ×4 at 0.2664 0.2173 0.8674; neighbours 3 O at 1.37–1.39 Å
P ×2 at 0.0615 0.0000 0.2303; neighbours 4 O at 1.53 Å
P ×2 at 0.5988 0.0000 0.2058; neighbours 4 O at 1.53 Å
O ×2 at 0.2408 0.0000 0.4481; neighbours 1 P at 1.53 Å, 2 Co at 2.06 Å
O ×2 at 0.9774 0.0000 0.4271; neighbours 1 P at 1.54 Å, 2 Co at 2.06 Å
O ×2 at 0.4518 0.0000 0.2456; neighbours 1 P at 1.54 Å, 2 Co at 2.08 Å
O ×2 at 0.5509 0.0000 0.8553; neighbours 1 P at 1.53 Å, 2 Co at 2.08 Å
O ×4 at 0.5125 0.4001 0.0259; neighbours 1 P at 1.53 Å, 2 Co at 2.01–2.11 Å
O ×4 at 0.6947 0.8996 0.3638; neighbours 1 P at 1.54 Å, 2 Co at 2.02–2.05 Å
O ×4 at 0.3923 0.2140 0.8101; neighbours 1 B at 1.39 Å, 3 Co at 2.02–2.28 Å
O ×4 at 0.6150 0.7211 0.6204; neighbours 1 B at 1.37 Å, 2 Co at 2.00–2.02 Å
O ×4 at 0.2966 0.7783 0.1744; neighbours 1 B at 1.38 Å, 3 Co at 2.03–2.43 Å
Volume 130.3 Å³ per formula unit, formation energy -2.005 eV/atom

---

Polymorphs of MgNi2 (±7 meV/atom)

a) I4/mmm, 38.3 Å³ per formula unit, energy above the lowest 157 meV/atom; a = 2.795 Å, c = 9.800 Å
   Mg (0.500, 0.500, 0.500): 10 Ni at 2.64–3.15 Å, 4 Mg at 2.79 Å
   Ni (0.000, 0.000, 0.322): 8 Ni at 2.42–2.79 Å, 5 Mg at 2.64–3.15 Å
b) Fd-3m, 39.1 Å³ per formula unit, energy above the lowest 5 meV/atom; a = 6.790 Å; origin choice 2
   Mg (0.625, 0.625, 0.125): 12 Ni at 2.81 Å, 4 Mg at 2.94 Å
   Ni (0.500, 0.000, 0.000): 6 Ni at 2.40 Å, 6 Mg at 2.81 Å
c) P6_3/mmc, 39.0 Å³ per formula unit, energy above the lowest 0 meV/atom; a = 4.791 Å, c = 15.713 Å
   Mg (0.000, 0.000, 0.093): 12 Ni at 2.81 Å, 4 Mg at 2.93 Å
   Mg (0.333, 0.667, 0.844): 12 Ni at 2.81 Å, 4 Mg at 2.94–2.96 Å
   Ni (0.500, 0.500, 0.000): 6 Ni at 2.40 Å, 6 Mg at 2.81 Å
   Ni (0.164, 0.836, 0.250): 6 Ni at 2.36–2.43 Å, 6 Mg at 2.82 Å
   Ni (0.333, 0.667, 0.125): 6 Ni at 2.41 Å, 6 Mg at 2.81 Å

---

Polymorphs of MnNiSi (±1.9 kJ/mol)

A) F-43m, 41.1 Å³ per formula unit, relative energy 76.5 kJ/mol; a = 5.477 Å
   Mn (0.750, 0.250, 0.750): 4 Ni at 2.37 Å, 6 Si at 2.74 Å
   Si (0.250, 0.750, 0.250): 4 Ni at 2.37 Å, 6 Mn at 2.74 Å
   Ni (0.500, 0.500, 0.000): 4 Mn at 2.37 Å, 4 Si at 2.37 Å
B) Pnma, 36.2 Å³ per formula unit, relative energy 0.0 kJ/mol; a = 5.922 Å, b = 3.561 Å, c = 6.877 Å
   Mn (0.971, 0.250, 0.828): 5 Si at 2.49–2.57 Å, 6 Ni at 2.75–2.79 Å, 6 Mn at 2.98–3.56 Å
   Si (0.762, 0.750, 0.629): 4 Ni at 2.26–2.30 Å, 5 Mn at 2.49–2.57 Å
   Ni (0.143, 0.750, 0.560): 4 Si at 2.26–2.30 Å, 2 Ni at 2.59 Å, 6 Mn at 2.75–2.79 Å
C) P6_3/mmc, 35.0 Å³ per formula unit, relative energy 81.9 kJ/mol; a = 4.070 Å, c = 4.875 Å
   Mn (0.667, 0.333, 0.750): 5 Si at 2.35–2.44 Å, 6 Ni at 2.65 Å, 6 Mn at 3.39 Å
   Si (0.333, 0.667, 0.750): 5 Mn at 2.35–2.44 Å, 6 Ni at 2.65 Å
   Ni (0.000, 0.000, 0.500): 2 Ni at 2.44 Å, 6 Mn at 2.65 Å, 6 Si at 2.65 Å